## Crystal structures (computed, ±5 kJ/mol per atom)

### Zr2Ni3Si7
Space group I4mm (No. 107), 24 atoms in the conventional cell
Cell: a = 3.869 Å, c = 23.179 Å
Zr ×2 at 0.5000 0.5000 0.3576; neighbours 12 Si at 2.86–3.09 Å, 4 Ni at 3.18 Å, 4 Zr at 3.87 Å
Zr ×2 at 0.0000 0.0000 0.1497; neighbours 9 Si at 2.93–3.39 Å, 8 Ni at 2.97–3.00 Å, 4 Zr at 3.87 Å
Si ×4 at 0.0000 0.5000 0.4519; neighbours 3 Si at 2.35 Å, 2 Zr at 2.92 Å
Si ×4 at 0.5000 0.0000 0.0535; neighbours 2 Ni at 2.21 Å, 1 Si at 2.35 Å, 2 Zr at 2.95 Å
Si ×2 at 0.0000 0.0000 0.3936; neighbours 5 Si at 2.26–2.36 Å, 4 Zr at 2.86 Å
Si ×2 at 0.5000 0.5000 0.1954; neighbours 5 Ni at 2.23–2.30 Å, 4 Zr at 2.93 Å
Si ×2 at 0.0000 0.0000 0.2960; neighbours 4 Ni at 2.22 Å, 1 Si at 2.26 Å, 5 Zr at 3.09–3.39 Å
Ni ×4 at 0.0000 0.5000 0.2488; neighbours 4 Si at 2.22–2.30 Å, 4 Ni at 2.74 Å, 4 Zr at 3.00–3.18 Å
Ni ×2 at 0.5000 0.5000 0.0993; neighbours 5 Si at 2.21–2.23 Å, 4 Zr at 2.97 Å
Volume 173.5 Å³ per formula unit, formation energy −456 kJ/mol

---

### LiVP3O9
Space group P2_12_12_1 (No. 19), 56 atoms in the conventional cell
Cell: a = 8.352 Å, b = 8.571 Å, c = 8.647 Å
Li ×4 at 0.1508 0.3607 0.8825; neighbours 6 O at 2.02–2.41 Å
V ×4 at 0.1296 0.6428 0.6585; neighbours 6 O at 2.10–2.15 Å
P ×4 at 0.0263 0.1806 0.1832; neighbours 4 O at 1.48–1.59 Å
P ×4 at 0.1888 0.0200 0.6903; neighbours 4 O at 1.48–1.60 Å
P ×4 at 0.2027 0.6947 0.0596; neighbours 4 O at 1.48–1.60 Å
O ×4 at 0.0408 0.7290 0.1525; neighbours 2 P at 1.58–1.60 Å
O ×4 at 0.0898 0.8871 0.6356; neighbours 1 P at 1.48 Å, 1 Li at 2.03 Å, 1 V at 2.13 Å
O ×4 at 0.1080 0.6265 0.4157; neighbours 1 P at 1.48 Å, 1 Li at 2.04 Å, 1 V at 2.11 Å
O ×4 at 0.1257 0.1153 0.8211; neighbours 1 P at 1.49 Å, 1 V at 2.15 Å, 1 Li at 2.18 Å
O ×4 at 0.1277 0.3083 0.1199; neighbours 1 P at 1.49 Å, 1 V at 2.10 Å, 1 Li at 2.11 Å
O ×4 at 0.1368 0.0381 0.2345; neighbours 2 P at 1.59 Å
O ×4 at 0.1600 0.6412 0.9027; neighbours 1 P at 1.48 Å, 1 V at 2.13 Å, 1 Li at 2.41 Å
O ×4 at 0.1886 0.4028 0.6557; neighbours 1 P at 1.49 Å, 1 Li at 2.02 Å, 1 V at 2.12 Å
O ×4 at 0.2260 0.1329 0.5479; neighbours 2 P at 1.60 Å
Volume 154.8 Å³ per formula unit, formation energy −3401 kJ/mol

---

### Nb9PO25
Space group C2 (No. 5), 70 atoms in the conventional cell
Cell: a = 21.995 Å, b = 3.831 Å, c = 15.551 Å, β = 135.00 °
Nb ×4 at 0.3864 0.4916 0.7183; neighbours 6 O at 1.76–2.27 Å
Nb ×4 at 0.6681 0.0035 0.0545; neighbours 6 O at 1.76–2.27 Å
Nb ×4 at 0.6106 0.4915 0.8288; neighbours 6 O at 1.82–2.23 Å
Nb ×4 at 0.7818 0.0030 0.3924; neighbours 6 O at 1.82–2.23 Å
Nb ×2 at 0.5000 0.5520 0.5000; neighbours 6 O at 1.77–2.06 Å
P ×2 at 0.5000 0.7477 0.0000; neighbours 4 O at 1.53 Å
O ×4 at 0.3549 0.0053 0.7003; neighbours 3 Nb at 1.94–2.23 Å
O ×4 at 0.6547 0.4899 0.0096; neighbours 3 Nb at 1.94–2.23 Å
O ×4 at 0.4528 0.9675 0.0203; neighbours 1 P at 1.53 Å, 1 Nb at 2.02 Å
O ×4 at 0.4325 0.5279 0.8853; neighbours 1 P at 1.53 Å, 1 Nb at 2.02 Å
O ×4 at 0.2826 0.0065 0.7941; neighbours 2 Nb at 1.76–2.15 Å
O ×4 at 0.4885 0.4883 0.7710; neighbours 2 Nb at 1.76–2.15 Å
O ×2 at 0.0000 0.5137 0.5000; neighbours 2 Nb at 1.77–2.06 Å
O ×4 at 0.6116 0.9904 0.8638; neighbours 3 Nb at 1.98–2.27 Å
O ×4 at 0.7478 0.5048 0.3595; neighbours 3 Nb at 1.98–2.27 Å
O ×4 at 0.4484 0.5000 0.3315; neighbours 2 Nb at 1.82–2.00 Å
O ×4 at 0.1170 0.0034 0.5654; neighbours 2 Nb at 1.82–2.00 Å
O ×4 at 0.7793 0.9818 0.1032; neighbours 2 Nb at 1.83–1.99 Å
O ×4 at 0.6762 0.5130 0.4555; neighbours 2 Nb at 1.83–1.99 Å
Volume 463.3 Å³ per formula unit, formation energy −9508 kJ/mol